# Crystal structure (computed, from a machine-learned potential, ±0.7 kcal/mol per atom)

Ba2Fe4Bi2O11
Space group Cm (No. 8), 38 atoms in the conventional cell
Cell: a = 5.656 Å, b = 5.595 Å, c = 16.009 Å, β = 90.46 °
Ba ×2 at 0.0021 0.5000 0.8687; neighbours 12 O at 2.80–3.13 Å
Ba ×2 at 0.9951 0.5000 0.6212; neighbours 8 O at 2.64–2.77 Å
Fe ×2 at 0.5101 0.5000 0.9980; neighbours 6 O at 1.92–2.10 Å
Fe ×2 at 0.4987 0.5000 0.7597; neighbours 5 O at 1.89–2.01 Å
Fe ×2 at 0.5117 0.5000 0.2485; neighbours 6 O at 1.91–2.11 Å
Fe ×2 at 0.5088 0.5000 0.4916; neighbours 5 O at 1.88–2.08 Å
Bi ×2 at 0.0915 0.5000 0.1092; neighbours 7 O at 2.14–2.90 Å
Bi ×2 at 0.0812 0.5000 0.3583; neighbours 5 O at 2.16–2.89 Å
O ×4 at 0.2397 0.2525 0.5116; neighbours 2 Fe at 1.95–2.08 Å, 2 Ba at 2.64–2.67 Å
O ×4 at 0.2472 0.2504 0.7417; neighbours 2 Fe at 2.01 Å, 4 Ba at 2.77–2.85 Å
O ×4 at 0.2212 0.2668 0.2599; neighbours 2 Fe at 1.91–2.11 Å, 2 Bi at 2.20–2.83 Å
O ×2 at 0.5016 0.5000 0.8779; neighbours 2 Fe at 1.89–1.92 Å, 4 Ba at 2.80–2.84 Å
O ×2 at 0.4661 0.5000 0.1284; neighbours 2 Fe at 1.94–2.10 Å, 3 Bi at 2.14–2.90 Å
O ×4 at 0.2293 0.2643 0.0105; neighbours 2 Fe at 1.94–2.08 Å, 1 Bi at 2.21 Å, 2 Ba at 2.91–3.13 Å
O ×2 at 0.4612 0.5000 0.3750; neighbours 2 Fe at 1.88–2.05 Å, 3 Bi at 2.16–2.89 Å
Volume 253.3 Å³ per formula unit, formation energy -809 kcal/mol

* * *

# Crystal structure (±3 kJ/mol per atom)

### Zn2Nb2WO8
Space group P-1 (No. 2), 26 atoms in the conventional cell
Cell: a = 5.144 Å, b = 5.848 Å, c = 9.901 Å, α = 76.48 °, β = 89.98 °, γ = 89.84 °
Nb ×2 at 0.2726 0.7525 0.2367; neighbours 6 O at 1.99–2.16 Å, 1 Nb at 2.68 Å
Nb ×2 at 0.2920 0.9969 0.7631; neighbours 6 O at 1.94–2.18 Å, 1 Nb at 2.68 Å
Zn ×2 at 0.2256 0.5797 0.5552; neighbours 4 O at 1.94–2.08 Å
Zn ×2 at 0.2537 0.1379 0.4414; neighbours 4 O at 1.92–2.17 Å
W ×2 at 0.2021 0.3868 0.0039; neighbours 6 O at 1.97–2.18 Å, 1 W at 2.45 Å
O ×2 at 0.9020 0.7980 0.1301; neighbours 1 W at 1.97 Å, 2 Nb at 2.03–2.16 Å
O ×2 at 0.6268 0.9095 0.8738; neighbours 2 Nb at 2.04–2.09 Å, 1 W at 2.06 Å
O ×2 at 0.4261 0.5770 0.1051; neighbours 1 Nb at 2.00 Å, 2 W at 2.02–2.18 Å
O ×2 at 0.1038 0.7012 0.8755; neighbours 2 W at 1.97–2.04 Å, 1 Nb at 2.07 Å
O ×2 at 0.5719 0.7015 0.3671; neighbours 1 Zn at 1.94 Å, 2 Nb at 1.99–2.05 Å
O ×2 at 0.9358 0.0840 0.6425; neighbours 1 Zn at 1.96 Å, 2 Nb at 2.01–2.18 Å
O ×2 at 0.6267 0.1494 0.3890; neighbours 1 Nb at 1.94 Å, 3 Zn at 1.95–2.17 Å
O ×2 at 0.8667 0.5436 0.6201; neighbours 3 Zn at 1.92–2.08 Å, 1 Nb at 2.09 Å
Volume 144.8 Å³ per formula unit, formation energy -2803 kJ/mol